# Crystal structures (calculated, ±0.05 eV/atom)

### FePd2
Space group P-3m1 (No. 164), 3 atoms in the conventional cell
Cell: a = 2.726 Å, c = 6.481 Å
Fe ×1 at 0.0000 0.0000 0.5000; neighbours 6 Pd at 2.61 Å, 6 Fe at 2.73 Å
Pd ×2 at 0.3333 0.6667 0.1794; neighbours 3 Fe at 2.61 Å, 9 Pd at 2.73–2.81 Å
Volume 41.7 Å³ per formula unit, formation energy -0.112 eV/atom
Same arrangement of atoms: NbPt2

---

### NiP2O7
Space group P2_1/c (No. 14), 40 atoms in the conventional cell
Cell: a = 6.899 Å, b = 8.074 Å, c = 8.791 Å, β = 112.87 °
Ni ×4 at 0.2196 0.5937 0.0917; neighbours 6 O at 1.83–2.16 Å
P ×4 at 0.9102 0.8047 0.2208; neighbours 4 O at 1.49–1.57 Å
P ×4 at 0.5239 0.7512 0.9466; neighbours 4 O at 1.48–1.61 Å
O ×4 at 0.4586 0.6374 0.2985; neighbours 1 P at 1.50 Å, 1 Ni at 1.95 Å
O ×4 at 0.9443 0.2750 0.3642; neighbours 1 P at 1.49 Å, 1 Ni at 1.98 Å
O ×4 at 0.6874 0.8595 0.0941; neighbours 2 P at 1.57–1.61 Å
O ×4 at 0.3230 0.7584 0.4844; neighbours 1 P at 1.55 Å, 1 Ni at 1.83 Å
O ×4 at 0.3701 0.4074 0.0555; neighbours 1 P at 1.48 Å, 1 Ni at 1.92 Å
O ×4 at 0.1066 0.3620 0.6948; neighbours 1 P at 1.56 Å
O ×4 at 0.0352 0.4398 0.1463; neighbours 1 P at 1.53 Å, 2 Ni at 1.97–2.16 Å
Volume 112.8 Å³ per formula unit, formation energy -1.703 eV/atom

---

### C4H12O4Si
Space group I4_1/a (No. 88), 84 atoms in the conventional cell, origin choice 2
Cell: a = 11.785 Å, c = 5.494 Å
Si ×4 at 0.5000 0.7500 0.1250; neighbours 4 C at 1.88 Å
H ×16 at 0.3518 0.0060 0.0018; neighbours 1 O at 0.98 Å
H ×16 at 0.3582 0.8171 0.8180; neighbours 1 C at 1.10 Å
H ×16 at 0.4828 0.9009 0.8109; neighbours 1 C at 1.09 Å
C ×16 at 0.4232 0.8572 0.9317; neighbours 2 H at 1.09 Å, 1 O at 1.44 Å, 1 Si at 1.88 Å
O ×16 at 0.3724 0.9379 0.0956; neighbours 1 H at 0.98 Å, 1 C at 1.44 Å
Volume 190.7 Å³ per formula unit, formation energy -0.505 eV/atom

---

### LaCrO3
Space group Pnma (No. 62), 20 atoms in the conventional cell
Cell: a = 5.479 Å, b = 7.747 Å, c = 5.496 Å
La ×4 at 0.0280 0.7500 0.9945; neighbours 12 O at 2.41–3.20 Å
Cr ×4 at 0.0000 0.5000 0.5000; neighbours 6 O at 1.97 Å
O ×8 at 0.7200 0.4629 0.2796; neighbours 2 Cr at 1.97 Å, 4 La at 2.44–3.20 Å
O ×4 at 0.5103 0.2500 0.9306; neighbours 2 Cr at 1.97 Å, 4 La at 2.41–3.11 Å
Volume 58.3 Å³ per formula unit, formation energy -3.172 eV/atom

---

### LaBi2TiNbO9
Space group P2_1 (No. 4), 56 atoms in the conventional cell
Cell: a = 5.434 Å, b = 24.888 Å, c = 5.450 Å, β = 90.02 °
La ×2 at 0.2567 0.9995 0.5087; neighbours 12 O at 2.43–3.09 Å
La ×2 at 0.2469 0.4995 0.9838; neighbours 12 O at 2.40–3.08 Å
Ti ×2 at 0.7477 0.9133 0.5168; neighbours 6 O at 1.77–2.25 Å
Ti ×2 at 0.7526 0.0845 0.5116; neighbours 6 O at 1.84–2.07 Å
Nb ×2 at 0.7543 0.4123 0.9877; neighbours 6 O at 1.82–2.23 Å
Nb ×2 at 0.2507 0.0875 0.0127; neighbours 6 O at 1.85–2.16 Å
Bi ×2 at 0.1746 0.7999 0.5260; neighbours 6 O at 2.15–2.55 Å
Bi ×2 at 0.3027 0.2975 0.0203; neighbours 6 O at 2.19–2.73 Å
Bi ×2 at 0.1883 0.6986 0.0325; neighbours 6 O at 2.17–2.56 Å
Bi ×2 at 0.3385 0.1955 0.5206; neighbours 6 O at 2.16–2.62 Å
O ×2 at 0.4966 0.9335 0.7583; neighbours 1 Ti at 1.96 Å, 1 Nb at 2.01 Å, 2 La at 2.50–2.57 Å
O ×2 at 0.4614 0.7493 0.2401; neighbours 4 Bi at 2.16–2.54 Å
O ×2 at 0.7546 0.5013 0.9368; neighbours 2 Nb at 2.16–2.23 Å, 4 La at 2.43–3.02 Å
O ×2 at 0.9606 0.7495 0.7656; neighbours 4 Bi at 2.15–2.62 Å
O ×2 at 0.9548 0.0844 0.2258; neighbours 1 Ti at 1.91 Å, 1 Nb at 1.99 Å, 2 La at 2.64–3.09 Å
O ×2 at 0.4916 0.5661 0.2186; neighbours 1 Nb at 1.96 Å, 1 Ti at 2.03 Å, 2 La at 2.48–2.61 Å
O ×2 at 0.4971 0.4172 0.7439; neighbours 1 Nb at 1.93 Å, 1 Ti at 1.95 Å, 2 La at 2.78–2.81 Å
O ×2 at 0.9612 0.7501 0.2615; neighbours 4 Bi at 2.17–2.43 Å
O ×2 at 0.0004 0.4205 0.7339; neighbours 1 Nb at 1.93 Å, 1 Ti at 1.94 Å, 2 La at 2.74 Å
O ×2 at 0.7643 0.3402 0.0484; neighbours 1 Nb at 1.82 Å, 2 Bi at 2.55–2.73 Å
O ×2 at 0.0037 0.4358 0.2391; neighbours 1 Ti at 1.98 Å, 1 Nb at 2.01 Å, 2 La at 2.49–2.53 Å
O ×2 at 0.2688 0.5025 0.5443; neighbours 2 Ti at 2.07–2.25 Å, 4 La at 2.40–3.06 Å
O ×2 at 0.4594 0.7490 0.7416; neighbours 4 Bi at 2.19–2.50 Å
O ×2 at 0.7690 0.8431 0.5666; neighbours 1 Ti at 1.77 Å, 2 Bi at 2.46–2.55 Å
O ×2 at 0.9921 0.5665 0.2616; neighbours 1 Ti at 1.91 Å, 1 Nb at 2.06 Å, 2 La at 2.48–2.64 Å
O ×2 at 0.7523 0.6601 0.0591; neighbours 1 Nb at 1.85 Å, 2 Bi at 2.50–2.56 Å
O ×2 at 0.2750 0.6572 0.4292; neighbours 1 Ti at 1.84 Å, 2 Bi at 2.32–2.44 Å
O ×2 at 0.4553 0.0855 0.2950; neighbours 1 Nb at 1.90 Å, 1 Ti at 2.00 Å, 2 La at 2.66–3.08 Å
Volume 184.2 Å³ per formula unit, formation energy -2.622 eV/atom

---

### MgBe2Co4O8
Space group F-43m (No. 216), 60 atoms in the conventional cell
Cell: a = 8.313 Å
Mg ×4 at 0.0000 0.0000 0.0000; neighbours 4 O at 1.84 Å
Be ×4 at 0.2500 0.7500 0.2500; neighbours 4 O at 1.76 Å
Be ×4 at 0.5000 0.5000 0.5000; neighbours 4 O at 1.72 Å
Co ×16 at 0.1487 0.6487 0.6487; neighbours 6 O at 1.96–2.31 Å, 3 Co at 2.38 Å
O ×16 at 0.1194 0.8806 0.6194; neighbours 1 Be at 1.72 Å, 3 Co at 1.96 Å
O ×16 at 0.1279 0.1279 0.8721; neighbours 1 Be at 1.76 Å, 1 Mg at 1.84 Å, 3 Co at 2.31 Å
Volume 143.6 Å³ per formula unit, formation energy -1.213 eV/atom

---

### NaZnAs
Space group F-43m (No. 216), 12 atoms in the conventional cell
Cell: a = 6.250 Å
Na ×4 at 0.5000 0.5000 0.5000; neighbours 4 As at 2.71 Å, 6 Zn at 3.12 Å
Zn ×4 at 0.0000 0.0000 0.0000; neighbours 4 As at 2.71 Å, 6 Na at 3.12 Å
As ×4 at 0.2500 0.7500 0.7500; neighbours 4 Zn at 2.71 Å, 4 Na at 2.71 Å
Volume 61.0 Å³ per formula unit, formation energy -0.382 eV/atom
Same arrangement of atoms: BaSrSn, YbPdSb, MnTcOs, NbNiIn

---

### TlYbBr3
Space group Cmcm (No. 63), 20 atoms in the conventional cell
Cell: a = 4.250 Å, b = 13.954 Å, c = 10.816 Å
Yb ×4 at 0.0000 0.0000 0.0000; neighbours 6 Br at 2.87–2.91 Å
Tl ×4 at 0.5000 0.2451 0.2500; neighbours 8 Br at 3.25–3.58 Å
Br ×8 at 0.0000 0.3631 0.0505; neighbours 2 Yb at 2.91 Å, 3 Tl at 3.45–3.58 Å
Br ×4 at 0.0000 0.0686 0.2500; neighbours 2 Yb at 2.87 Å, 2 Tl at 3.25 Å
Volume 160.3 Å³ per formula unit, formation energy -1.717 eV/atom